Relaxed crystal structures (calculated, machine-learned potential, ±0.05 eV/atom)

### Bi2Se3O9
Space group P2_1/c (No. 14), 56 atoms in the conventional cell
Cell: a = 13.405 Å, b = 4.667 Å, c = 15.263 Å, β = 118.26 °
Bi ×4 at 0.3463 0.3577 0.1558; neighbours 8 O at 2.26–2.85 Å
Bi ×4 at 0.1705 0.3622 0.8117; neighbours 8 O at 2.23–2.75 Å
Se ×4 at 0.5667 0.2795 0.1216; neighbours 3 O at 1.69–1.73 Å
Se ×4 at 0.8312 0.3754 0.5191; neighbours 3 O at 1.69–1.71 Å
Se ×4 at 0.9292 0.4048 0.8676; neighbours 3 O at 1.69–1.71 Å
O ×4 at 0.1762 0.2606 0.4900; neighbours 1 Se at 1.70 Å, 2 Bi at 2.54–2.75 Å
O ×4 at 0.2039 0.4686 0.2089; neighbours 1 Se at 1.71 Å, 2 Bi at 2.39–2.46 Å
O ×4 at 0.0110 0.4677 0.2003; neighbours 1 Se at 1.69 Å, 2 Bi at 2.48–2.53 Å
O ×4 at 0.4390 0.4427 0.0630; neighbours 1 Se at 1.69 Å, 1 Bi at 2.32 Å
O ×4 at 0.3456 0.4432 0.8182; neighbours 1 Se at 1.70 Å, 2 Bi at 2.33–2.85 Å
O ×4 at 0.9133 0.0509 0.8406; neighbours 1 Se at 1.69 Å, 1 Bi at 2.23 Å
O ×4 at 0.5432 0.1467 0.2163; neighbours 1 Se at 1.73 Å, 2 Bi at 2.26–2.55 Å
O ×4 at 0.7133 0.2026 0.9095; neighbours 1 Se at 1.71 Å, 2 Bi at 2.26–2.78 Å
O ×4 at 0.7872 0.1729 0.1054; neighbours 1 Se at 1.69 Å, 2 Bi at 2.44–2.74 Å
Volume 210.3 Å³ per formula unit, formation energy -1.066 eV/atom

---

### Cs3H9P11N3
Space group P2_1/c (No. 14), 104 atoms in the conventional cell
Cell: a = 9.368 Å, b = 15.045 Å, c = 16.952 Å, β = 121.52 °
Cs ×4 at 0.6931 0.7759 0.3550; neighbours 3 N at 3.16–3.38 Å, 8 P at 3.59–4.02 Å
Cs ×4 at 0.3157 0.6072 0.0534; neighbours 2 N at 3.47–3.98 Å, 10 P at 3.56–4.19 Å
Cs ×4 at 0.6262 0.8508 0.0598; neighbours 2 N at 3.24–3.29 Å, 10 P at 3.59–4.34 Å
P ×4 at 0.9536 0.9074 0.5859; neighbours 3 P at 2.16–2.24 Å, 3 Cs at 3.72–3.90 Å
P ×4 at 0.9574 0.7687 0.7515; neighbours 3 P at 2.16–2.24 Å, 2 Cs at 3.59–3.77 Å
P ×4 at 0.3100 0.0098 0.7386; neighbours 2 P at 2.16 Å, 3 Cs at 3.59–3.78 Å
P ×4 at 0.2099 0.9197 0.8846; neighbours 3 P at 2.16–2.24 Å, 2 Cs at 3.60–3.70 Å
P ×4 at 0.7938 0.8866 0.7136; neighbours 3 P at 2.17–2.25 Å, 3 Cs at 3.84–4.21 Å
P ×4 at 0.1229 0.7907 0.8979; neighbours 2 P at 2.16 Å, 3 Cs at 3.59–4.13 Å
P ×4 at 0.3208 0.8835 0.8018; neighbours 3 P at 2.16–2.25 Å, 3 Cs at 3.80–4.19 Å
P ×4 at 0.1104 0.8028 0.6892; neighbours 3 P at 2.24 Å, 1 Cs at 3.93 Å
P ×4 at 0.0422 0.0291 0.6716; neighbours 3 P at 2.17–2.25 Å, 3 Cs at 3.71–4.34 Å
P ×4 at 0.7083 0.8939 0.5678; neighbours 2 P at 2.16 Å, 4 Cs at 3.56–3.95 Å
P ×4 at 0.9831 0.9962 0.7809; neighbours 3 P at 2.24 Å, 1 Cs at 3.96 Å
H ×4 at 0.3059 0.8036 0.1668; neighbours 1 N at 1.02 Å
H ×4 at 0.2873 0.8367 0.0713; neighbours 1 N at 1.02 Å
H ×4 at 0.4307 0.8807 0.1691; neighbours 1 N at 1.02 Å
H ×4 at 0.3265 0.8201 0.3624; neighbours 1 N at 1.02 Å
H ×4 at 0.2726 0.8916 0.2805; neighbours 1 N at 1.02 Å
H ×4 at 0.4169 0.9168 0.3855; neighbours 1 N at 1.02 Å
H ×4 at 0.9688 0.9045 0.0626; neighbours 1 N at 1.02 Å
H ×4 at 0.9570 0.8729 0.9673; neighbours 1 N at 1.02 Å
H ×4 at 0.8434 0.9553 0.9661; neighbours 1 N at 1.02 Å
N ×4 at 0.3740 0.8666 0.3385; neighbours 3 H at 1.02 Å, 2 Cs at 3.16–3.98 Å
N ×4 at 0.3739 0.8222 0.1384; neighbours 3 H at 1.02 Å, 3 Cs at 3.29–3.47 Å
N ×4 at 0.8870 0.8942 0.9938; neighbours 3 H at 1.02 Å, 2 Cs at 3.24–3.30 Å
Volume 509.2 Å³ per formula unit, formation energy -0.354 eV/atom